Crystal structures of Pr3Dy (calculated, ±3 kJ/mol)

1) I4/mmm, 130.9 Å³ per formula unit, energy above the lowest 0.2 kJ/mol
   Pr: 4 Dy at 3.59 Å, 8 Pr at 3.59 Å
   Pr: 8 Pr at 3.59 Å, 4 Dy at 3.59 Å
   Dy: 12 Pr at 3.59 Å
2) Pm-3m, 131.0 Å³ per formula unit, energy above the lowest 0.0 kJ/mol
   Pr: 4 Dy at 3.59 Å, 8 Pr at 3.59 Å
   Dy: 12 Pr at 3.59 Å
3) P6_3/mmc, 132.9 Å³ per formula unit, energy above the lowest 0.7 kJ/mol
   Pr: 4 Dy at 3.58–3.63 Å, 8 Pr at 3.60–3.66 Å
   Dy: 12 Pr at 3.58–3.63 Å